# Crystal structures (computed, ±0.05 eV per atom)

### Ce2Cu2In
Space group P4/mbm (No. 127), 10 atoms in the conventional cell
Cell: a = 7.708 Å, c = 3.874 Å
Ce ×4; neighbours 6 Cu at 2.95–3.03 Å, 4 In at 3.43 Å, 7 Ce at 3.87–4.01 Å
In ×2; neighbours 4 Cu at 3.08 Å, 8 Ce at 3.43 Å
Cu ×4; neighbours 1 Cu at 2.57 Å, 6 Ce at 2.95–3.03 Å, 2 In at 3.08 Å
Volume 115.1 Å³ per formula unit, formation energy -1.87 eV per formula unit

### Mn14Al56Ge3
Space group P-3 (No. 147), 73 atoms in the conventional cell
Cell: a = 11.042 Å, c = 10.242 Å
Mn ×6; neighbours 10 Al at 2.39–2.86 Å, 1 Mn at 3.06 Å
Mn ×6; neighbours 11 Al at 2.36–3.16 Å
Mn ×2; neighbours 9 Al at 2.40–2.53 Å, 1 Ge at 2.80 Å
Al ×6; neighbours 2 Mn at 2.54–2.60 Å, 7 Al at 2.60–2.98 Å, 1 Ge at 2.73 Å
Al ×2; neighbours 1 Ge at 2.62 Å, 6 Al at 2.64–2.95 Å, 3 Mn at 2.74 Å
Al ×6; neighbours 2 Mn at 2.36–2.39 Å, 10 Al at 2.73–3.02 Å
Al ×6; neighbours 3 Mn at 2.51–3.16 Å, 9 Al at 2.60–3.02 Å
Al ×6; neighbours 3 Mn at 2.50–2.61 Å, 7 Al at 2.71–2.98 Å
Al ×6; neighbours 2 Mn at 2.40 Å, 8 Al at 2.76–2.98 Å
Al ×6; neighbours 3 Mn at 2.51–2.63 Å, 7 Al at 2.66–2.92 Å, 1 Ge at 2.97 Å
Al ×6; neighbours 3 Mn at 2.48–2.63 Å, 7 Al at 2.56–2.79 Å
Al ×6; neighbours 6 Al at 2.60–2.96 Å, 1 Ge at 2.65 Å, 3 Mn at 2.67–2.86 Å
Al ×6; neighbours 2 Mn at 2.53–2.55 Å, 6 Al at 2.60–2.91 Å, 1 Ge at 2.73 Å
Ge ×1; neighbours 8 Al at 2.62–2.65 Å
Ge ×2; neighbours 9 Al at 2.73–2.97 Å, 1 Mn at 2.80 Å
Volume 1081.4 Å³ per formula unit, formation energy -14.82 eV per formula unit

### Y2AlSiNO5
Space group P1 (No. 1), 30 atoms in the conventional cell
Cell: a = 3.208 Å, b = 5.126 Å, c = 27.778 Å, α = 87.20 °, β = 87.03 °, γ = 72.86 °
Y ×1; neighbours 7 O at 2.24–2.46 Å
Y ×1; neighbours 1 N at 2.17 Å, 5 O at 2.23–2.77 Å
Y ×1; neighbours 7 O at 2.21–2.46 Å
Y ×1; neighbours 3 O at 2.15–2.36 Å, 3 N at 2.21–2.54 Å
Y ×1; neighbours 7 O at 2.27–2.38 Å
Y ×1; neighbours 5 O at 2.29–2.41 Å, 2 N at 2.49 Å
Al ×1; neighbours 2 O at 1.68 Å
Al ×1; neighbours 1 O at 1.70 Å, 2 N at 1.87 Å
Al ×1; neighbours 2 O at 1.71–1.74 Å, 2 N at 1.94 Å
Si ×1; neighbours 1 N at 1.62 Å, 3 O at 1.63–1.81 Å
Si ×1; neighbours 4 O at 1.63–1.66 Å
Si ×1; neighbours 4 O at 1.64–1.67 Å
N ×1; neighbours 2 Al at 1.87 Å, 2 Y at 2.49 Å
N ×1; neighbours 2 Al at 1.94 Å, 2 Y at 2.49–2.54 Å
N ×1; neighbours 1 Si at 1.62 Å, 2 Y at 2.17–2.21 Å
O ×1; neighbours 1 Si at 1.65 Å, 2 Y at 2.30–2.36 Å
O ×1; neighbours 1 Si at 1.63 Å, 2 Y at 2.30–2.42 Å
O ×1; neighbours 1 Si at 1.64 Å, 2 Y at 2.28–2.41 Å
O ×1; neighbours 1 Si at 1.63 Å, 2 Y at 2.23 Å
O ×1; neighbours 1 Si at 1.64 Å, 2 Y at 2.29–2.34 Å
O ×1; neighbours 1 Al at 1.74 Å, 2 Y at 2.15–2.17 Å
O ×1; neighbours 1 Al at 1.69 Å, 2 Y at 2.24 Å
O ×1; neighbours 1 Al at 1.68 Å, 2 Y at 2.27 Å
O ×1; neighbours 1 Al at 1.70 Å, 2 Y at 2.23 Å
O ×1; neighbours 1 Al at 1.71 Å, 2 Y at 2.21 Å
O ×1; neighbours 1 Si at 1.67 Å, 3 Y at 2.28–2.44 Å
O ×1; neighbours 1 Si at 1.66 Å, 3 Y at 2.30–2.46 Å
O ×1; neighbours 2 Si at 1.78–1.81 Å, 2 Y at 2.36–2.77 Å
O ×1; neighbours 1 Si at 1.66 Å, 3 Y at 2.29–2.45 Å
O ×1; neighbours 1 Si at 1.67 Å, 3 Y at 2.29–2.46 Å
Volume 145.2 Å³ per formula unit, formation energy -28.62 eV per formula unit

### LiMgAl3S6O24
Space group P-1 (No. 2), 70 atoms in the conventional cell
Cell: a = 8.051 Å, b = 8.582 Å, c = 11.761 Å, α = 95.05 °, β = 90.10 °, γ = 90.39 °
Li ×2; neighbours 5 O at 1.93–2.24 Å
Mg ×2; neighbours 6 O at 1.96–2.07 Å
Al ×2; neighbours 6 O at 1.84–1.93 Å
Al ×2; neighbours 6 O at 1.85–1.93 Å
Al ×2; neighbours 6 O at 1.83–1.92 Å
S ×2; neighbours 4 O at 1.45–1.47 Å
S ×2; neighbours 4 O at 1.44–1.47 Å
S ×2; neighbours 4 O at 1.44–1.47 Å
S ×2; neighbours 4 O at 1.44–1.50 Å
S ×2; neighbours 4 O at 1.46 Å
S ×2; neighbours 4 O at 1.45–1.50 Å
O ×2; neighbours 1 S at 1.45 Å, 1 Al at 1.93 Å
O ×2; neighbours 1 S at 1.46 Å, 1 Al at 1.92 Å
O ×2; neighbours 1 S at 1.47 Å, 1 Al at 1.88 Å
O ×2; neighbours 1 S at 1.45 Å, 1 Al at 1.87 Å
O ×2; neighbours 1 S at 1.46 Å, 1 Al at 1.85 Å
O ×2; neighbours 1 S at 1.47 Å, 1 Al at 1.87 Å
O ×2; neighbours 1 S at 1.44 Å, 1 Mg at 2.03 Å
O ×2; neighbours 1 S at 1.47 Å, 1 Al at 1.89 Å
O ×2; neighbours 1 S at 1.47 Å, 1 Al at 1.84 Å
O ×2; neighbours 1 S at 1.44 Å, 1 Mg at 1.96 Å
O ×2; neighbours 1 S at 1.46 Å, 1 Al at 1.87 Å
O ×2; neighbours 1 S at 1.47 Å, 1 Al at 1.83 Å
O ×2; neighbours 1 S at 1.46 Å, 1 Al at 1.84 Å
O ×2; neighbours 1 S at 1.44 Å, 1 Mg at 1.96 Å
O ×2; neighbours 1 S at 1.50 Å, 1 Al at 1.88 Å, 1 Li at 2.05 Å
O ×2; neighbours 1 S at 1.46 Å, 1 Mg at 2.05 Å, 1 Li at 2.08 Å
O ×2; neighbours 1 S at 1.46 Å, 1 Al at 1.92 Å
O ×2; neighbours 1 S at 1.46 Å, 1 Al at 1.93 Å
O ×2; neighbours 1 S at 1.46 Å, 1 Li at 1.93 Å, 1 Mg at 2.06 Å
O ×2; neighbours 1 S at 1.45 Å, 1 Mg at 2.07 Å, 1 Li at 2.24 Å
O ×2; neighbours 1 S at 1.46 Å, 1 Al at 1.92 Å
O ×2; neighbours 1 S at 1.50 Å, 1 Al at 1.89 Å, 1 Li at 2.03 Å
O ×2; neighbours 1 S at 1.46 Å, 1 Al at 1.87 Å
O ×2; neighbours 1 S at 1.47 Å, 1 Al at 1.86 Å
Volume 404.7 Å³ per formula unit, formation energy -75.58 eV per formula unit

### NaAuS2O8
Space group P2_1/c (No. 14), 24 atoms in the conventional cell
Cell: a = 4.661 Å, b = 8.264 Å, c = 9.046 Å, β = 114.49 °
Na ×2; neighbours 6 O at 2.25–2.65 Å
Au ×2; neighbours 4 O at 1.97 Å
S ×4; neighbours 4 O at 1.43–1.54 Å
O ×4; neighbours 1 S at 1.54 Å, 1 Au at 1.97 Å
O ×4; neighbours 1 S at 1.54 Å, 1 Au at 1.99 Å, 1 Na at 2.65 Å
O ×4; neighbours 1 S at 1.43 Å, 1 Na at 2.25 Å
O ×4; neighbours 1 S at 1.43 Å, 1 Na at 2.45 Å
Volume 158.6 Å³ per formula unit, formation energy -16.21 eV per formula unit

### MgFeN
Space group Pnma (No. 62), 12 atoms in the conventional cell
Cell: a = 7.523 Å, b = 3.585 Å, c = 5.619 Å
Mg ×4; neighbours 2 N at 2.12 Å
Fe ×4; neighbours 3 N at 1.83–2.01 Å, 2 Fe at 2.43 Å
N ×4; neighbours 3 Fe at 1.83–2.01 Å, 2 Mg at 2.12 Å
Volume 37.9 Å³ per formula unit, formation energy -0.37 eV per formula unit